Crystal structures (calculated, ±0.05 eV per atom)

### SbO2
Space group Cm (No. 8), 24 atoms in the conventional cell
Cell: a = 12.691 Å, b = 3.084 Å, c = 9.728 Å, β = 91.08 °
Sb ×2 at 0.8889 0.0000 0.9343; neighbours 4 O at 1.95–2.41 Å
Sb ×2 at 0.6742 0.5000 0.0682; neighbours 6 O at 1.92–2.10 Å
Sb ×2 at 0.8259 0.0000 0.5713; neighbours 6 O at 1.91–2.10 Å
Sb ×2 at 0.6110 0.5000 0.4280; neighbours 4 O at 1.95–2.40 Å
O ×2 at 0.7304 0.5000 0.6225; neighbours 3 Sb at 2.03–2.40 Å
O ×2 at 0.7149 0.0000 0.4087; neighbours 3 Sb at 2.04–2.10 Å
O ×2 at 0.7693 0.0000 0.1243; neighbours 3 Sb at 2.03–2.41 Å
O ×2 at 0.7847 0.5000 0.9107; neighbours 3 Sb at 2.04–2.10 Å
O ×2 at 0.9102 0.0000 0.7365; neighbours 2 Sb at 1.91–1.95 Å
O ×2 at 0.5892 0.5000 0.2289; neighbours 2 Sb at 1.92–1.95 Å
O ×2 at 0.5994 0.0000 0.9801; neighbours 2 Sb at 2.00 Å
O ×2 at 0.9003 0.5000 0.4866; neighbours 2 Sb at 1.99 Å
Volume 47.6 Å³ per formula unit, formation energy -4.02 eV per formula unit

### Sr2Cu2MoO7
Space group Cm (No. 8), 48 atoms in the conventional cell
Cell: a = 7.502 Å, b = 24.749 Å, c = 5.286 Å, β = 133.92 °
Sr ×4 at 0.2382 0.6207 0.0079; neighbours 8 O at 2.33–3.10 Å
Sr ×4 at 0.2614 0.8801 0.0286; neighbours 9 O at 2.34–3.30 Å
Cu ×4 at 0.2534 0.6900 0.5225; neighbours 4 O at 1.91–1.94 Å
Cu ×4 at 0.2468 0.8101 0.5154; neighbours 4 O at 1.91–1.94 Å
Mo ×2 at 0.6702 0.5000 0.4262; neighbours 4 O at 1.74–1.96 Å, 1 Mo at 2.80 Å
Mo ×2 at 0.3408 0.5000 0.5107; neighbours 4 O at 1.75–1.94 Å, 1 Mo at 2.80 Å
O ×2 at 0.8136 0.0000 0.1195; neighbours 2 Mo at 1.93 Å, 2 Sr at 3.02 Å
O ×2 at 0.1269 0.0000 0.0151; neighbours 2 Mo at 1.94–1.96 Å, 2 Sr at 3.12 Å
O ×4 at 0.9998 0.6793 0.0189; neighbours 2 Cu at 1.94 Å, 2 Sr at 2.33 Å
O ×4 at 0.4993 0.8229 0.5180; neighbours 2 Cu at 1.91 Å, 2 Sr at 2.33 Å
O ×4 at 0.5008 0.6739 0.0195; neighbours 2 Cu at 1.93 Å, 2 Sr at 2.33 Å
O ×4 at 0.0006 0.8268 0.5194; neighbours 2 Cu at 1.91 Å, 2 Sr at 2.34 Å
O ×4 at 0.8089 0.5621 0.6285; neighbours 1 Mo at 1.74 Å, 3 Sr at 2.75–3.27 Å
O ×4 at 0.7110 0.9375 0.4619; neighbours 1 Mo at 1.75 Å, 4 Sr at 2.81–3.30 Å
Volume 176.7 Å³ per formula unit, formation energy -20.16 eV per formula unit

### Na8Al3TaSi5SO24
Space group P1 (No. 1), 126 atoms in the conventional cell
Cell: a = 8.792 Å, b = 8.800 Å, c = 21.311 Å, α = 89.86 °, β = 89.09 °, γ = 60.12 °
Na: neighbours 6 to 9 O at 2.24–3.04 Å
Ta: neighbours 6 O at 1.85–2.21 Å
Al: neighbours 4 to 6 O at 1.74–2.18 Å
Si: neighbours 4 O at 1.58–1.69 Å
S: neighbours 4 O at 1.45–1.51 Å
O: neighbours 0 to 1 Si at 1.58–1.69 Å, 0 to 1 Al at 1.74–2.18 Å, 1 to 3 Na at 2.24–3.04 Å, 0 to 1 S at 1.45–1.51 Å, 0 to 1 Ta at 1.85–2.21 Å
Volume 476.5 Å³ per formula unit, formation energy -117.72 eV per formula unit

### GdCBr
Space group C2/m (No. 12), 12 atoms in the conventional cell
Cell: a = 7.014 Å, b = 3.807 Å, c = 9.956 Å, β = 100.10 °
Gd ×4 at 0.4135 0.0000 0.1507; neighbours 5 C at 2.36–2.67 Å, 3 Br at 2.90–3.03 Å
C ×4 at 0.0877 0.0000 0.0380; neighbours 1 C at 1.33 Å, 5 Gd at 2.36–2.67 Å
Br ×4 at 0.3001 0.5000 0.3416; neighbours 3 Gd at 2.90–3.03 Å
Volume 65.4 Å³ per formula unit, formation energy -3.76 eV per formula unit

### Y11Ta5O28
Space group P1 (No. 1), 44 atoms in the conventional cell
Cell: a = 6.368 Å, b = 7.435 Å, c = 12.593 Å, α = 73.13 °, β = 80.77 °, γ = 89.87 °
Y ×1 at 0.2192 0.3966 0.7407; neighbours 7 O at 2.20–2.44 Å
Y ×1 at 0.0362 0.0458 0.4850; neighbours 6 O at 2.17–2.36 Å
Y ×1 at 0.2540 0.8851 0.7536; neighbours 8 O at 2.24–2.64 Å
Y ×1 at 0.9993 0.5056 0.0034; neighbours 8 O at 2.31–2.61 Å
Y ×1 at 0.4786 0.7720 0.4949; neighbours 7 O at 2.26–2.53 Å
Y ×1 at 0.5379 0.2557 0.5074; neighbours 7 O at 2.23–2.38 Å
Y ×1 at 0.9937 0.0123 0.0051; neighbours 8 O at 2.25–2.74 Å
Y ×1 at 0.7731 0.1323 0.2583; neighbours 7 O at 2.19–2.56 Å
Y ×1 at 0.4895 0.7578 0.0051; neighbours 8 O at 2.17–2.58 Å
Y ×1 at 0.7280 0.6378 0.2496; neighbours 8 O at 2.23–2.65 Å
Y ×1 at 0.4923 0.2523 0.0012; neighbours 6 O at 2.19–2.24 Å
Ta ×1 at 0.0053 0.4959 0.4927; neighbours 6 O at 1.96–2.16 Å
Ta ×1 at 0.2326 0.4066 0.2541; neighbours 6 O at 1.98–2.09 Å
Ta ×1 at 0.7532 0.0878 0.7463; neighbours 6 O at 1.93–2.10 Å
Ta ×1 at 0.7597 0.6475 0.7520; neighbours 6 O at 1.89–2.09 Å
Ta ×1 at 0.2327 0.8615 0.2586; neighbours 7 O at 1.96–2.20 Å
O ×1 at 0.4013 0.6619 0.1974; neighbours 2 Ta at 2.06–2.08 Å, 2 Y at 2.27–2.29 Å
O ×1 at 0.1608 0.1187 0.2894; neighbours 2 Ta at 2.09 Å, 2 Y at 2.36–2.56 Å
O ×1 at 0.1386 0.7809 0.4425; neighbours 2 Ta at 2.16–2.20 Å, 2 Y at 2.25–2.36 Å
O ×1 at 0.0957 0.5932 0.3255; neighbours 3 Ta at 1.99–2.06 Å, 1 Y at 2.65 Å
O ×1 at 0.1976 0.2887 0.9246; neighbours 4 Y at 2.20–2.39 Å
O ×1 at 0.1903 0.8008 0.9418; neighbours 4 Y at 2.17–2.37 Å
O ×1 at 0.7175 0.5580 0.4482; neighbours 1 Ta at 2.01 Å, 3 Y at 2.33–2.39 Å
O ×1 at 0.7193 0.0216 0.4459; neighbours 4 Y at 2.17–2.33 Å
O ×1 at 0.0481 0.6206 0.8068; neighbours 1 Ta at 2.05 Å, 3 Y at 2.24–2.34 Å
O ×1 at 0.5000 0.3343 0.3173; neighbours 1 Ta at 2.00 Å, 3 Y at 2.34–2.54 Å
O ×1 at 0.8970 0.8950 0.6706; neighbours 2 Ta at 1.96–2.08 Å, 2 Y at 2.31–2.64 Å
O ×1 at 0.8595 0.2372 0.5772; neighbours 2 Ta at 2.05–2.10 Å, 2 Y at 2.27–2.34 Å
O ×1 at 0.5133 0.8862 0.3021; neighbours 1 Ta at 1.98 Å, 3 Y at 2.30–2.48 Å
O ×1 at 0.0419 0.1190 0.7751; neighbours 1 Ta at 1.96 Å, 3 Y at 2.25–2.74 Å
O ×1 at 0.5830 0.8510 0.8069; neighbours 2 Ta at 1.96–2.09 Å, 2 Y at 2.29–2.36 Å
O ×1 at 0.8981 0.4984 0.6616; neighbours 2 Ta at 1.93–2.13 Å, 1 Y at 2.44 Å
O ×1 at 0.4953 0.6370 0.6866; neighbours 1 Ta at 2.00 Å, 3 Y at 2.35–2.64 Å
O ×1 at 0.9415 0.4182 0.2093; neighbours 1 Ta at 2.02 Å, 3 Y at 2.24–2.45 Å
O ×1 at 0.9459 0.8932 0.2117; neighbours 1 Ta at 2.00 Å, 3 Y at 2.24–2.46 Å
O ×1 at 0.6823 0.0812 0.9040; neighbours 1 Ta at 1.95 Å, 3 Y at 2.24–2.58 Å
O ×1 at 0.4913 0.1977 0.7059; neighbours 1 Ta at 1.93 Å, 3 Y at 2.35–2.64 Å
O ×1 at 0.6644 0.5236 0.9063; neighbours 1 Ta at 1.89 Å, 3 Y at 2.21–2.61 Å
O ×1 at 0.3244 0.9971 0.5653; neighbours 4 Y at 2.21–2.26 Å
O ×1 at 0.7965 0.7286 0.0616; neighbours 4 Y at 2.18–2.32 Å
O ×1 at 0.7911 0.2239 0.0751; neighbours 4 Y at 2.19–2.34 Å
O ×1 at 0.2808 0.4560 0.5451; neighbours 1 Ta at 1.96 Å, 3 Y at 2.30–2.53 Å
O ×1 at 0.3182 0.4405 0.0908; neighbours 1 Ta at 1.98 Å, 3 Y at 2.23–2.47 Å
O ×1 at 0.3211 0.9848 0.0970; neighbours 1 Ta at 1.96 Å, 3 Y at 2.19–2.52 Å
Volume 562.5 Å³ per formula unit, formation energy -161.79 eV per formula unit

### SmCl2
Space group P4_2/mnm (No. 136), 6 atoms in the conventional cell
Cell: a = 6.633 Å, c = 4.481 Å
Sm ×2 at 0.5000 0.5000 0.0000; neighbours 6 Cl at 2.87–2.89 Å
Cl ×4 at 0.8058 0.8058 0.0000; neighbours 3 Sm at 2.87–2.89 Å
Volume 98.6 Å³ per formula unit, formation energy -8.06 eV per formula unit
Same arrangement of atoms: CrO2, CeO2, PmBr2, CeSe2

### MgAg2Cd
Space group P4/mmm (No. 123), 4 atoms in the conventional cell
Cell: a = 3.314 Å, c = 6.509 Å
Mg ×1 at 0.0000 0.0000 0.0000; neighbours 8 Ag at 2.82 Å, 2 Cd at 3.25 Å, 4 Mg at 3.31 Å
Cd ×1 at 0.0000 0.0000 0.5000; neighbours 8 Ag at 2.89 Å, 2 Mg at 3.25 Å, 4 Cd at 3.31 Å
Ag ×2 at 0.5000 0.5000 0.7604; neighbours 4 Mg at 2.82 Å, 4 Cd at 2.89 Å, 6 Ag at 3.12–3.39 Å
Volume 71.5 Å³ per formula unit, formation energy -0.62 eV per formula unit
Same arrangement of atoms: HfTiRu2, FeCoGa2, Ti2FeCu, MnIr2Ga

### SrFeO2
Space group P4/mmm (No. 123), 4 atoms in the conventional cell
Cell: a = 3.980 Å, c = 3.440 Å
Sr ×1 at 0.5000 0.5000 0.5000; neighbours 8 O at 2.63 Å
Fe ×1 at 0.0000 0.0000 0.0000; neighbours 4 O at 1.99 Å
O ×2 at 0.0000 0.5000 0.0000; neighbours 2 Fe at 1.99 Å, 4 Sr at 2.63 Å
Volume 54.5 Å³ per formula unit, formation energy -9.21 eV per formula unit
Same arrangement of atoms: BaCuS2, CaCuO2, NiNdO2, SrCrO2